## Relaxed crystal structures (calculated, ±1.2 kcal/mol per atom)

### La9In5Se21
Space group R3 (No. 146), 210 atoms in the conventional cell
Cell: a = 18.305 Å, c = 19.447 Å
La ×9; neighbours 8 Se at 2.99–3.74 Å
La ×9; neighbours 8 Se at 2.97–3.46 Å
La ×9; neighbours 9 Se at 2.98–4.01 Å
La ×9; neighbours 8 Se at 2.97–3.92 Å
La ×9; neighbours 8 Se at 2.99–3.47 Å
La ×9; neighbours 8 Se at 2.98–3.81 Å
In ×9; neighbours 4 Se at 2.51–2.58 Å
In ×9; neighbours 4 Se at 2.51–2.58 Å
In ×3; neighbours 6 Se at 2.71–2.80 Å
In ×3; neighbours 6 Se at 2.62–2.98 Å
In ×3; neighbours 6 Se at 2.62–2.98 Å
In ×3; neighbours 6 Se at 2.70–2.81 Å
Se ×9; neighbours 1 In at 2.70 Å, 4 La at 3.04–3.46 Å
Se ×9; neighbours 2 In at 2.80–2.98 Å, 4 La at 3.03–3.96 Å
Se ×9; neighbours 1 In at 2.62 Å, 4 La at 3.02–3.74 Å
Se ×9; neighbours 2 In at 2.81–2.98 Å, 4 La at 3.04–3.81 Å
Se ×9; neighbours 1 In at 2.62 Å, 4 La at 3.03–3.92 Å
Se ×9; neighbours 1 In at 2.71 Å, 4 La at 3.02–3.47 Å
Se ×9; neighbours 1 In at 2.51 Å, 3 La at 2.98–3.00 Å
Se ×9; neighbours 1 In at 2.51 Å, 3 La at 2.97–3.01 Å
Se ×9; neighbours 1 In at 2.56 Å, 3 La at 3.02–3.25 Å
Se ×9; neighbours 1 In at 2.56 Å, 3 La at 3.00–3.21 Å
Se ×9; neighbours 1 In at 2.58 Å, 3 La at 2.97–3.15 Å
Se ×9; neighbours 1 In at 2.57 Å, 3 La at 2.99–3.22 Å
Se ×9; neighbours 1 In at 2.56 Å, 3 La at 3.03–3.21 Å
Se ×9; neighbours 1 In at 2.58 Å, 4 La at 2.97–4.01 Å
Volume 940.5 Å³ per formula unit, formation energy -1393 kcal/mol

### CdN2O6
Space group Pbcn (No. 60), 36 atoms in the conventional cell
Cell: a = 7.292 Å, b = 7.037 Å, c = 12.431 Å
Cd ×4; neighbours 4 O at 2.35 Å
N ×8; neighbours 2 O at 1.24 Å
O ×8; neighbours 1 N at 1.25 Å, 1 Cd at 2.35 Å
O ×8; neighbours 1 N at 1.24 Å, 1 Cd at 2.35 Å
O ×8; neighbours 1 O at 1.20 Å
Volume 159.5 Å³ per formula unit, formation energy -62 kcal/mol

### CeCuSi
Space group P6_3/mmc (No. 194), 6 atoms in the conventional cell
Cell: a = 4.179 Å, c = 7.933 Å
Ce ×2; neighbours 6 Cu at 3.12 Å, 6 Si at 3.12 Å, 8 Ce at 3.97–4.18 Å
Cu ×2; neighbours 3 Si at 2.41 Å, 6 Ce at 3.12 Å
Si ×2; neighbours 3 Cu at 2.41 Å, 6 Ce at 3.12 Å
Volume 60.0 Å³ per formula unit, formation energy -46 kcal/mol

### Ca2Mn2H6Si4O17
Space group C2 (No. 5), 62 atoms in the conventional cell
Cell: a = 8.884 Å, b = 5.875 Å, c = 11.933 Å, β = 94.08 °
Ca ×4; neighbours 7 O at 2.28–2.76 Å
Mn ×4; neighbours 6 O at 1.83–1.98 Å
Si ×4; neighbours 4 O at 1.61–1.67 Å
Si ×4; neighbours 4 O at 1.59–1.65 Å
H ×4; neighbours 1 O at 1.00 Å
H ×4; neighbours 1 O at 0.98 Å
H ×4; neighbours 1 O at 0.99 Å
O ×4; neighbours 1 Si at 1.67 Å, 2 Mn at 1.98 Å, 1 Ca at 2.76 Å
O ×4; neighbours 2 Si at 1.64 Å, 1 Ca at 2.54 Å
O ×4; neighbours 1 Si at 1.61 Å, 1 Mn at 1.91 Å, 1 Ca at 2.37 Å
O ×4; neighbours 1 Si at 1.61 Å, 1 Mn at 1.91 Å, 1 Ca at 2.35 Å
O ×2; neighbours 2 Si at 1.61 Å
O ×4; neighbours 1 Si at 1.59 Å, 1 Ca at 2.28 Å
O ×4; neighbours 1 H at 1.00 Å, 1 Si at 1.64 Å, 1 Ca at 2.35 Å
O ×4; neighbours 2 Mn at 1.83–1.85 Å
O ×4; neighbours 2 H at 0.98 Å, 1 Ca at 2.35 Å
Volume 310.6 Å³ per formula unit, formation energy -1679 kcal/mol

### Li4CO4
Space group I-42m (No. 121), 18 atoms in the conventional cell
Cell: a = 6.347 Å, c = 4.312 Å
Li ×8; neighbours 5 O at 1.85–2.46 Å
C ×2; neighbours 4 O at 1.40 Å
O ×8; neighbours 1 C at 1.40 Å, 5 Li at 1.85–2.46 Å
Volume 86.8 Å³ per formula unit, formation energy -406 kcal/mol

### Pr5C6Br3
Space group C2/m (No. 12), 56 atoms in the conventional cell
Cell: a = 22.235 Å, b = 3.859 Å, c = 16.150 Å, β = 123.35 °
Pr ×4; neighbours 5 C at 2.48–2.69 Å, 3 Br at 3.05–3.13 Å
Pr ×4; neighbours 5 C at 2.49–2.68 Å, 3 Br at 3.05–3.08 Å
Pr ×4; neighbours 5 C at 2.35–2.74 Å, 3 Br at 2.99–3.14 Å
Pr ×4; neighbours 9 C at 2.45–2.83 Å, 1 Br at 3.45 Å
Pr ×4; neighbours 6 C at 2.44–2.72 Å, 2 Br at 3.06 Å
C ×4; neighbours 1 C at 1.36 Å, 5 Pr at 2.35–2.68 Å
C ×4; neighbours 1 C at 1.31 Å, 5 Pr at 2.48–2.78 Å
C ×4; neighbours 1 C at 1.30 Å, 5 Pr at 2.56–2.77 Å
C ×4; neighbours 1 C at 1.31 Å, 5 Pr at 2.45–2.75 Å
C ×4; neighbours 1 C at 1.35 Å, 5 Pr at 2.44–2.69 Å
C ×4; neighbours 1 C at 1.30 Å, 5 Pr at 2.49–2.83 Å
Br ×4; neighbours 3 Pr at 2.99–3.08 Å
Br ×4; neighbours 4 Pr at 3.06–3.14 Å
Br ×4; neighbours 5 Pr at 3.05–3.45 Å
Volume 289.3 Å³ per formula unit, formation energy -313 kcal/mol